Relaxed crystal structures (computed, ±0.03 eV per atom)

### NaBaPrWO6
Space group Pnnn (No. 48), 40 atoms in the conventional cell, origin choice 2
Cell: a = 8.311 Å, b = 8.375 Å, c = 8.377 Å
Ba ×2 at 0.7500 0.7500 0.7500; neighbours 12 O at 2.84–3.13 Å
Ba ×2 at 0.2500 0.7500 0.2500; neighbours 12 O at 2.67–3.42 Å
Na ×2 at 0.2500 0.2500 0.7500; neighbours 4 O at 2.53 Å
Na ×2 at 0.7500 0.2500 0.2500; neighbours 4 O at 2.54 Å
Pr ×4 at 0.5000 0.5000 0.5000; neighbours 6 O at 2.31–2.35 Å
W ×4 at 0.0000 0.0000 0.0000; neighbours 6 O at 1.92 Å
O ×8 at 0.0486 0.7759 0.9766; neighbours 1 W at 1.93 Å, 1 Pr at 2.35 Å, 1 Na at 2.54 Å, 2 Ba at 2.84–3.13 Å
O ×8 at 0.9646 0.0142 0.7731; neighbours 1 W at 1.93 Å, 1 Pr at 2.31 Å, 2 Ba at 2.67–2.85 Å
O ×8 at 0.7763 0.9479 0.0240; neighbours 1 W at 1.92 Å, 1 Pr at 2.35 Å, 1 Na at 2.53 Å, 2 Ba at 2.84–3.42 Å
Volume 145.8 Å³ per formula unit, formation energy -28.64 eV per formula unit

### Na2Ba5Ru3O14
Space group P2_1 (No. 4), 48 atoms in the conventional cell
Cell: a = 5.776 Å, b = 24.195 Å, c = 5.858 Å, β = 119.27 °
Ba ×2 at 0.6792 0.4414 0.3591; neighbours 9 O at 2.60–3.12 Å
Ba ×2 at 0.3258 0.5567 0.6245; neighbours 10 O at 2.61–3.51 Å
Ba ×2 at 0.0021 0.3365 0.0325; neighbours 11 O at 2.73–3.44 Å
Ba ×2 at 0.9850 0.6639 0.9644; neighbours 11 O at 2.70–3.55 Å
Ba ×2 at 0.3405 0.2503 0.6978; neighbours 12 O at 2.87–3.05 Å
Na ×2 at 0.3393 0.4038 0.6896; neighbours 6 O at 2.21–2.68 Å
Na ×2 at 0.6726 0.5977 0.3064; neighbours 5 O at 2.17–2.40 Å
Ru ×2 at 0.6672 0.3058 0.3620; neighbours 6 O at 1.86–2.06 Å, 1 Ru at 2.72 Å
Ru ×2 at 0.3211 0.6934 0.6342; neighbours 6 O at 1.85–2.06 Å, 1 Ru at 2.72 Å
Ru ×2 at 0.9965 0.4979 0.9856; neighbours 5 O at 1.79–1.95 Å
O ×2 at 0.7572 0.4433 0.8689; neighbours 1 Ru at 1.79 Å, 1 Na at 2.32 Å, 4 Ba at 2.79–3.51 Å
O ×2 at 0.9238 0.5580 0.1216; neighbours 1 Ru at 1.80 Å, 1 Na at 2.40 Å, 3 Ba at 2.72–3.25 Å
O ×2 at 0.1786 0.4640 0.3271; neighbours 1 Ru at 1.93 Å, 1 Na at 2.36 Å, 4 Ba at 2.71–3.44 Å
O ×2 at 0.8255 0.5339 0.6445; neighbours 1 Ru at 1.95 Å, 1 Na at 2.32 Å, 4 Ba at 2.67–3.55 Å
O ×2 at 0.9779 0.3488 0.5205; neighbours 1 Ru at 1.88 Å, 1 Na at 2.26 Å, 4 Ba at 2.70–3.00 Å
O ×2 at 0.4699 0.6511 0.4700; neighbours 1 Ru at 1.88 Å, 1 Na at 2.25 Å, 4 Ba at 2.73–3.00 Å
O ×2 at 0.3676 0.2482 0.2117; neighbours 2 Ru at 2.05 Å, 4 Ba at 2.70–2.94 Å
O ×2 at 0.1737 0.7508 0.7896; neighbours 2 Ru at 2.05 Å, 4 Ba at 2.73–2.95 Å
O ×2 at 0.5012 0.3450 0.5140; neighbours 1 Ru at 1.86 Å, 1 Na at 2.21 Å, 4 Ba at 2.87–3.01 Å
O ×2 at 0.0022 0.6551 0.4805; neighbours 1 Ru at 1.85 Å, 1 Na at 2.17 Å, 4 Ba at 2.88–2.98 Å
O ×2 at 0.5056 0.3472 0.0498; neighbours 1 Ru at 1.88 Å, 1 Na at 2.29 Å, 4 Ba at 2.78–2.96 Å
O ×2 at 0.4667 0.6502 0.9413; neighbours 1 Ru at 1.89 Å, 1 Na at 2.26 Å, 4 Ba at 2.78–3.05 Å
O ×2 at 0.8232 0.2502 0.6648; neighbours 2 Ru at 2.05 Å, 4 Ba at 2.81–2.90 Å
O ×2 at 0.2922 0.4895 0.9551; neighbours 1 Ru at 1.81 Å, 2 Ba at 2.60 Å, 1 Na at 2.68 Å
Volume 357.1 Å³ per formula unit, formation energy -50.44 eV per formula unit

### Na2Ba5Ru3O14
Space group Cc (No. 9), 96 atoms in the conventional cell
Cell: a = 5.859 Å, b = 10.084 Å, c = 24.216 Å, β = 91.42 °
Ba ×4 at 0.9934 0.9935 0.1570; neighbours 11 O at 2.70–3.56 Å
Ba ×4 at 0.5172 0.8375 0.9343; neighbours 9 O at 2.60–3.11 Å
Ba ×4 at 0.0191 0.0005 0.3294; neighbours 11 O at 2.74–3.44 Å
Ba ×4 at 0.4713 0.8350 0.5495; neighbours 10 O at 2.62–3.47 Å
Ba ×4 at 0.5064 0.8308 0.2433; neighbours 12 O at 2.88–3.05 Å
Na ×4 at 0.5117 0.1682 0.8965; neighbours 6 O at 2.22–2.68 Å
Na ×4 at 0.4862 0.8372 0.0911; neighbours 5 O at 2.16–2.43 Å
Ru ×4 at 0.9908 0.9966 0.9908; neighbours 5 O at 1.79–1.95 Å
Ru ×4 at 0.4981 0.1614 0.1864; neighbours 6 O at 1.85–2.06 Å, 1 Ru at 2.72 Å
Ru ×4 at 0.5125 0.1678 0.2988; neighbours 6 O at 1.86–2.06 Å, 1 Ru at 2.72 Å
O ×4 at 0.8096 0.8586 0.4817; neighbours 1 Ru at 1.82 Å, 2 Ba at 2.60 Å, 1 Na at 2.68 Å
O ×4 at 0.7339 0.0899 0.2432; neighbours 2 Ru at 2.05 Å, 4 Ba at 2.79–2.93 Å
O ×4 at 0.7493 0.2505 0.3380; neighbours 1 Ru at 1.86 Å, 1 Na at 2.22 Å, 4 Ba at 2.86–2.99 Å
O ×4 at 0.2543 0.2341 0.1444; neighbours 1 Ru at 1.88 Å, 1 Na at 2.26 Å, 4 Ba at 2.74–3.00 Å
O ×4 at 0.1688 0.9622 0.0510; neighbours 1 Ru at 1.81 Å, 1 Na at 2.43 Å, 3 Ba at 2.71–3.21 Å
O ×4 at 0.4976 0.0019 0.1483; neighbours 1 Ru at 1.85 Å, 1 Na at 2.16 Å, 4 Ba at 2.88–2.97 Å
O ×4 at 0.2780 0.9124 0.7438; neighbours 2 Ru at 2.05 Å, 4 Ba at 2.74–2.92 Å
O ×4 at 0.5027 0.3173 0.2410; neighbours 2 Ru at 2.05 Å, 4 Ba at 2.70–2.95 Å
O ×4 at 0.4900 0.3763 0.9364; neighbours 1 Ru at 1.79 Å, 1 Na at 2.32 Å, 4 Ba at 2.80–3.47 Å
O ×4 at 0.7270 0.2353 0.1429; neighbours 1 Ru at 1.88 Å, 1 Na at 2.24 Å, 4 Ba at 2.77–3.05 Å
O ×4 at 0.7393 0.9083 0.0268; neighbours 1 Ru at 1.95 Å, 1 Na at 2.29 Å, 4 Ba at 2.66–3.56 Å
O ×4 at 0.2369 0.9094 0.4570; neighbours 1 Ru at 1.92 Å, 1 Na at 2.34 Å, 4 Ba at 2.71–3.44 Å
O ×4 at 0.2832 0.2491 0.3400; neighbours 1 Ru at 1.88 Å, 1 Na at 2.28 Å, 4 Ba at 2.78–2.95 Å
O ×4 at 0.5232 0.9872 0.8420; neighbours 1 Ru at 1.88 Å, 1 Na at 2.25 Å, 4 Ba at 2.70–3.01 Å
Volume 357.6 Å³ per formula unit, formation energy -50.42 eV per formula unit

### NaBa3RuO6
Space group R-3c (No. 167), 66 atoms in the conventional cell
Cell: a = 10.075 Å, c = 11.833 Å
Ba ×18 at 0.3333 0.3097 0.9167; neighbours 8 O at 2.69–2.87 Å
Na ×6 at 0.0000 0.0000 0.7500; neighbours 6 O at 2.41 Å
Ru ×6 at 0.0000 0.0000 0.5000; neighbours 6 O at 1.98 Å
O ×36 at 0.1672 0.1498 0.0982; neighbours 1 Ru at 1.98 Å, 1 Na at 2.41 Å, 4 Ba at 2.69–2.87 Å
Volume 173.4 Å³ per formula unit, formation energy -25.87 eV per formula unit
Same arrangement of atoms: NaBa3BiO6, NaBa3SbO6, NaSr3RuO6, Ca3ZnMnO6


Relaxed crystal structures (±3 kJ/mol per atom)

NaBa3Ru2O9
Space group P6_3/mmc (No. 194), 30 atoms in the conventional cell
Cell: a = 5.832 Å, c = 14.373 Å
Ba ×4; neighbours 12 O at 2.92–3.06 Å
Ba ×2; neighbours 12 O at 2.92 Å
Na ×2; neighbours 6 O at 2.20 Å
Ru ×4; neighbours 6 O at 1.84–2.04 Å, 1 Ru at 2.72 Å
O ×12; neighbours 1 Ru at 1.84 Å, 1 Na at 2.20 Å, 4 Ba at 2.92–3.06 Å
O ×6; neighbours 2 Ru at 2.04 Å, 4 Ba at 2.92 Å
Volume 211.7 Å³ per formula unit, formation energy -2959 kJ/mol

---

NaBa2Sr2Sb3O12
Space group Cmce (No. 64), 80 atoms in the conventional cell
Cell: a = 11.604 Å, b = 11.520 Å, c = 8.120 Å
Ba ×8; neighbours 12 O at 2.69–3.08 Å
Na ×4; neighbours 6 O at 2.21–2.23 Å
Sr ×8; neighbours 12 O at 2.59–3.17 Å
Sb ×8; neighbours 6 O at 1.88–2.05 Å
Sb ×4; neighbours 6 O at 1.87–2.05 Å
O ×8; neighbours 2 Sb at 2.05 Å, 2 Sr at 2.59–3.17 Å, 2 Ba at 2.92 Å
O ×8; neighbours 1 Sb at 1.87 Å, 1 Na at 2.21 Å, 2 Ba at 2.69–3.08 Å, 2 Sr at 2.91 Å
O ×16; neighbours 1 Sb at 1.88 Å, 1 Na at 2.23 Å, 2 Sr at 2.70–3.01 Å, 2 Ba at 2.77–3.07 Å
O ×16; neighbours 2 Sb at 2.05 Å, 2 Sr at 2.72–3.01 Å, 2 Ba at 2.78–3.02 Å
Volume 271.4 Å³ per formula unit, formation energy -4744 kJ/mol

---

NaBaSmSeO6
Space group F-43m (No. 216), 40 atoms in the conventional cell
Cell: a = 8.100 Å
Ba ×4; neighbours 12 O at 2.87 Å
Na ×4; neighbours 12 O at 2.87 Å
Sm ×4; neighbours 6 O at 2.26 Å
Se ×4; neighbours 6 O at 1.79 Å
O ×24; neighbours 1 Se at 1.79 Å, 1 Sm at 2.26 Å, 2 Na at 2.87 Å, 2 Ba at 2.87 Å
Volume 132.9 Å³ per formula unit, formation energy -2197 kJ/mol

---

Na2Ba6Si4O15
Space group P2_1/c (No. 14), 54 atoms in the conventional cell
Cell: a = 9.483 Å, b = 7.820 Å, c = 11.450 Å, β = 107.64 °
Ba ×4; neighbours 11 O at 2.73–3.57 Å
Ba ×4; neighbours 10 O at 2.53–3.37 Å
Ba ×4; neighbours 9 O at 2.66–3.25 Å
Na ×4; neighbours 6 O at 2.28–2.54 Å
Si ×4; neighbours 4 O at 1.62–1.65 Å
Si ×4; neighbours 4 O at 1.60–1.68 Å
O ×4; neighbours 1 Si at 1.63 Å, 1 Na at 2.54 Å, 4 Ba at 2.67–3.37 Å
O ×4; neighbours 1 Si at 1.60 Å, 4 Ba at 2.53–3.25 Å
O ×4; neighbours 1 Si at 1.61 Å, 1 Na at 2.28 Å, 4 Ba at 2.67–3.01 Å
O ×4; neighbours 1 Si at 1.62 Å, 1 Na at 2.53 Å, 4 Ba at 2.66–3.57 Å
O ×4; neighbours 1 Si at 1.65 Å, 1 Na at 2.31 Å, 4 Ba at 2.73–2.97 Å
O ×4; neighbours 1 Si at 1.65 Å, 1 Na at 2.32 Å, 4 Ba at 2.77–2.91 Å
O ×4; neighbours 1 Si at 1.61 Å, 1 Na at 2.30 Å, 4 Ba at 2.67–3.06 Å
O ×2; neighbours 2 Si at 1.68 Å, 4 Ba at 3.00–3.13 Å
Volume 404.6 Å³ per formula unit, formation energy -8438 kJ/mol

---

Na2BaSi2O6
Space group P2_1 (No. 4), 22 atoms in the conventional cell
Cell: a = 5.674 Å, b = 4.741 Å, c = 11.344 Å, β = 91.33 °
Ba ×2; neighbours 8 O at 2.67–3.02 Å
Na ×2; neighbours 5 O at 2.26–2.51 Å
Na ×2; neighbours 6 O at 2.33–2.73 Å
Si ×2; neighbours 4 O at 1.60–1.66 Å
Si ×2; neighbours 4 O at 1.59–1.67 Å
O ×2; neighbours 1 Si at 1.60 Å, 3 Na at 2.26–2.45 Å, 1 Ba at 2.67 Å
O ×2; neighbours 2 Si at 1.66 Å, 2 Na at 2.30–2.61 Å
O ×2; neighbours 1 Si at 1.59 Å, 4 Na at 2.31–2.51 Å
O ×2; neighbours 1 Si at 1.60 Å, 3 Ba at 2.73–3.02 Å, 1 Na at 2.73 Å
O ×2; neighbours 1 Si at 1.60 Å, 3 Ba at 2.69–2.90 Å, 1 Na at 2.73 Å
O ×2; neighbours 2 Si at 1.66 Å, 1 Ba at 3.01 Å
Volume 152.5 Å³ per formula unit, formation energy -3176 kJ/mol

---

Na4BaTi2Si12O30
Space group P-1 (No. 2), 49 atoms in the conventional cell
Cell: a = 7.217 Å, b = 9.960 Å, c = 9.979 Å, α = 119.27 °, β = 93.00 °, γ = 90.95 °
Ba ×1; neighbours 10 O at 2.77–3.27 Å
Na ×2; neighbours 7 O at 2.20–2.80 Å
Na ×2; neighbours 6 O at 2.22–2.84 Å
Ti ×2; neighbours 6 O at 1.85–2.18 Å
Si ×2; neighbours 4 O at 1.56–1.67 Å
Si ×2; neighbours 4 O at 1.56–1.67 Å
Si ×2; neighbours 4 O at 1.57–1.67 Å
Si ×2; neighbours 4 O at 1.57–1.67 Å
Si ×2; neighbours 4 O at 1.59–1.63 Å
Si ×2; neighbours 4 O at 1.59–1.63 Å
O ×2; neighbours 2 Si at 1.59 Å
O ×2; neighbours 1 Si at 1.56 Å, 1 Ti at 2.09 Å, 1 Na at 2.25 Å
O ×2; neighbours 1 Si at 1.56 Å, 1 Ti at 2.09 Å, 1 Na at 2.20 Å
O ×2; neighbours 2 Si at 1.61–1.67 Å, 1 Na at 2.46 Å
O ×2; neighbours 2 Si at 1.60–1.67 Å, 1 Na at 2.51 Å
O ×2; neighbours 1 Si at 1.57 Å, 1 Ti at 2.18 Å, 1 Na at 2.42 Å, 1 Ba at 2.77 Å
O ×2; neighbours 1 Si at 1.57 Å, 1 Ti at 2.13 Å, 1 Na at 2.44 Å, 1 Ba at 2.83 Å
O ×2; neighbours 2 Si at 1.63–1.64 Å, 1 Na at 2.68 Å
O ×2; neighbours 2 Si at 1.62–1.63 Å
O ×2; neighbours 2 Si at 1.62 Å, 1 Ba at 3.27 Å
O ×2; neighbours 2 Si at 1.63 Å, 1 Ba at 3.18 Å
O ×2; neighbours 2 Si at 1.61–1.67 Å, 2 Na at 2.56–2.75 Å
O ×2; neighbours 2 Si at 1.60–1.67 Å, 2 Na at 2.80–2.84 Å
O ×2; neighbours 2 Ti at 1.85–2.09 Å, 1 Na at 2.22 Å, 1 Ba at 2.83 Å
O ×2; neighbours 2 Si at 1.63 Å, 1 Na at 2.40 Å
Volume 624.1 Å³ per formula unit, formation energy -14517 kJ/mol

---

Na2BaTi2Si4O14
Space group Ima2 (No. 46), 92 atoms in the conventional cell
Cell: a = 10.372 Å, b = 13.877 Å, c = 8.057 Å
Ba ×4; neighbours 12 O at 2.80–3.33 Å
Na ×4; neighbours 8 O at 2.28–2.99 Å
Na ×4; neighbours 9 O at 2.47–3.01 Å
Ti ×4; neighbours 6 O at 1.71–2.36 Å
Ti ×4; neighbours 6 O at 1.70–2.31 Å
Si ×8; neighbours 4 O at 1.59–1.64 Å
Si ×8; neighbours 4 O at 1.60–1.64 Å
O ×8; neighbours 1 Si at 1.59 Å, 1 Ti at 1.95 Å, 2 Na at 2.32–2.60 Å
O ×4; neighbours 2 Ti at 1.70–2.36 Å, 1 Ba at 3.01 Å
O ×8; neighbours 1 Si at 1.60 Å, 1 Ti at 1.97 Å, 2 Na at 2.28–2.47 Å
O ×8; neighbours 2 Si at 1.64 Å, 2 Na at 2.84–3.01 Å
O ×4; neighbours 2 Ti at 1.71–2.31 Å, 3 Na at 2.68–2.82 Å, 1 Ba at 2.81 Å
O ×8; neighbours 2 Si at 1.60 Å, 1 Ba at 3.33 Å
O ×8; neighbours 1 Si at 1.61 Å, 1 Ti at 2.04 Å, 2 Ba at 2.80–2.95 Å, 1 Na at 2.99 Å
O ×8; neighbours 1 Si at 1.61 Å, 1 Ti at 2.03 Å, 2 Ba at 2.85–2.87 Å
Volume 289.9 Å³ per formula unit, formation energy -6987 kJ/mol

---

NaBaSmWO6
Space group Pnnn (No. 48), 40 atoms in the conventional cell
Cell: a = 8.267 Å, b = 8.311 Å, c = 8.320 Å
Ba ×2; neighbours 12 O at 2.81–3.09 Å
Ba ×2; neighbours 12 O at 2.67–3.34 Å
Na ×2; neighbours 8 O at 2.56–3.03 Å
Na ×2; neighbours 4 O at 2.55 Å
Sm ×4; neighbours 6 O at 2.27–2.31 Å
W ×4; neighbours 6 O at 1.92 Å
O ×8; neighbours 1 W at 1.92 Å, 1 Sm at 2.27 Å, 2 Ba at 2.67–2.86 Å, 1 Na at 3.03 Å
O ×8; neighbours 1 W at 1.92 Å, 1 Sm at 2.30 Å, 1 Na at 2.56 Å, 2 Ba at 2.81–3.34 Å
O ×8; neighbours 1 W at 1.93 Å, 1 Sm at 2.31 Å, 1 Na at 2.55 Å, 2 Ba at 2.84–3.09 Å
Volume 142.9 Å³ per formula unit, formation energy -2789 kJ/mol